Relaxed crystal structure (computed, ±0.03 eV/atom)

LiVF4
Space group Pnma (No. 62), 48 atoms in the conventional cell
Cell: a = 7.525 Å, b = 8.340 Å, c = 9.581 Å
Li ×4 at 0.8347 0.2500 0.9779; neighbours 5 F at 1.84–2.16 Å
Li ×4 at 0.8954 0.2500 0.4970; neighbours 4 F at 1.79–1.97 Å
V ×8 at 0.6365 0.0566 0.7431; neighbours 6 F at 1.82–2.05 Å
F ×8 at 0.6155 0.5793 0.3135; neighbours 2 V at 1.98 Å, 1 Li at 2.16 Å
F ×4 at 0.5951 0.2500 0.8704; neighbours 2 Li at 1.97–2.08 Å, 2 V at 2.05 Å
F ×8 at 0.5835 0.5797 0.8853; neighbours 1 Li at 1.79 Å, 1 V at 1.82 Å
F ×4 at 0.6878 0.2500 0.6220; neighbours 1 Li at 1.97 Å, 2 V at 2.02 Å
F ×8 at 0.6825 0.5819 0.6009; neighbours 1 V at 1.82 Å, 1 Li at 1.84 Å
Volume 75.2 Å³ per formula unit, formation energy -3.133 eV/atom